# Relaxed crystal structures (calculated, machine-learned potential, ±0.05 eV/atom)

### Sr3SbAs
Space group Pm (No. 6), 5 atoms in the conventional cell
Cell: a = 5.905 Å, b = 5.717 Å, c = 5.974 Å, β = 93.25 °
Sr ×1 at 0.0014 0.0000 0.4721; neighbours 2 As at 2.94–2.99 Å, 2 Sb at 3.62 Å, 8 Sr at 3.66–4.56 Å
Sr ×1 at 0.5806 0.0000 0.9978; neighbours 2 As at 2.92–3.13 Å, 2 Sb at 3.61 Å, 8 Sr at 3.66–4.56 Å
Sr ×1 at 0.4740 0.5000 0.4168; neighbours 2 As at 2.92 Å, 2 Sb at 3.44–3.55 Å, 8 Sr at 3.87–4.51 Å
Sb ×1 at 0.9447 0.5000 0.1027; neighbours 6 Sr at 3.44–3.62 Å
As ×1 at 0.4994 0.0000 0.5105; neighbours 6 Sr at 2.92–3.13 Å
Volume 201.3 Å³ per formula unit, formation energy -1.034 eV/atom

### Co5Cr3O16
Space group Cm (No. 8), 48 atoms in the conventional cell
Cell: a = 9.411 Å, b = 5.603 Å, c = 8.635 Å, β = 90.19 °
Cr ×4 at 0.0764 0.2462 0.2059; neighbours 6 O at 1.72–1.97 Å
Cr ×2 at 0.6403 0.5000 0.7049; neighbours 6 O at 1.75–1.96 Å, 2 Co at 2.57 Å
Co ×2 at 0.1736 0.5000 0.4808; neighbours 6 O at 1.84–1.90 Å
Co ×2 at 0.3419 0.5000 0.2154; neighbours 6 O at 1.85–1.96 Å
Co ×2 at 0.8315 0.5000 0.9747; neighbours 6 O at 1.84–1.90 Å
Co ×4 at 0.9120 0.2529 0.7101; neighbours 6 O at 1.84–1.95 Å, 1 Cr at 2.57 Å
O ×4 at 0.0890 0.2507 0.5974; neighbours 1 Cr at 1.75 Å, 2 Co at 1.90–1.93 Å
O ×2 at 0.0212 0.5000 0.3430; neighbours 1 Co at 1.86 Å, 2 Cr at 1.92 Å
O ×2 at 0.1734 0.5000 0.1042; neighbours 1 Co at 1.85 Å, 2 Cr at 1.91 Å
O ×2 at 0.5116 0.5000 0.3358; neighbours 2 Cr at 1.88 Å, 1 Co at 1.90 Å
O ×2 at 0.4952 0.5000 0.8354; neighbours 1 Cr at 1.77 Å, 2 Co at 1.95 Å
O ×4 at 0.2459 0.2845 0.3387; neighbours 2 Co at 1.85 Å, 1 Cr at 1.97 Å
O ×2 at 0.6719 0.5000 0.1069; neighbours 2 Cr at 1.86 Å, 1 Co at 1.89 Å
O ×2 at 0.3343 0.5000 0.6030; neighbours 3 Co at 1.84 Å
O ×4 at 0.7536 0.2860 0.8365; neighbours 2 Co at 1.84–1.86 Å, 1 Cr at 1.96 Å
O ×2 at 0.8259 0.5000 0.6038; neighbours 2 Co at 1.85 Å, 1 Cr at 1.95 Å
O ×4 at 0.9234 0.2635 0.0961; neighbours 1 Cr at 1.72 Å, 2 Co at 1.90–1.96 Å
O ×2 at 0.9805 0.5000 0.8343; neighbours 3 Co at 1.86 Å
Volume 227.7 Å³ per formula unit, formation energy -1.307 eV/atom

### Nb4UO12
Space group P1 (No. 1), 17 atoms in the conventional cell
Cell: a = 3.119 Å, b = 5.079 Å, c = 16.103 Å, α = 86.82 °, β = 85.90 °, γ = 89.96 °
U ×1 at 0.4996 0.5449 0.9616; neighbours 6 O at 2.34–2.70 Å
Nb ×1 at 0.9264 0.4459 0.1597; neighbours 5 O at 2.04–2.12 Å
Nb ×1 at 0.0314 0.0586 0.8752; neighbours 6 O at 2.06–2.19 Å
Nb ×1 at 0.5874 0.5566 0.7250; neighbours 5 O at 1.71–2.36 Å
Nb ×1 at 0.4476 0.0049 0.1020; neighbours 5 O at 2.00–2.24 Å
O ×1 at 0.4961 0.0746 0.9707; neighbours 3 Nb at 2.12–2.19 Å, 2 U at 2.39–2.70 Å
O ×1 at 0.8539 0.4755 0.3392; neighbours 1 O at 1.21 Å
O ×1 at 0.4161 0.7032 0.1871; neighbours 3 Nb at 2.00–2.10 Å
O ×1 at 0.3829 0.9335 0.5222; neighbours 1 O at 1.21 Å
O ×1 at 0.9641 0.7283 0.0578; neighbours 3 Nb at 2.12–2.24 Å, 2 U at 2.42 Å
O ×1 at 0.4102 0.2211 0.2040; neighbours 3 Nb at 2.02–2.04 Å
O ×1 at 0.8795 0.2870 0.3876; neighbours 1 O at 1.21 Å
O ×1 at 0.6127 0.3003 0.6604; neighbours 1 Nb at 1.71 Å
O ×1 at 0.3035 0.7617 0.4767; neighbours 1 O at 1.21 Å
O ×1 at 0.0965 0.7536 0.6993; neighbours 2 Nb at 1.89 Å
O ×1 at 0.5446 0.8247 0.8405; neighbours 3 Nb at 2.06–2.36 Å, 1 U at 2.34 Å
O ×1 at 0.5475 0.3257 0.8310; neighbours 3 Nb at 2.01–2.16 Å, 1 U at 2.43 Å
Volume 254.1 Å³ per formula unit, formation energy -1.798 eV/atom

### Li2AlCr2SbO8
Space group P1 (No. 1), 84 atoms in the conventional cell
Cell: a = 5.754 Å, b = 5.764 Å, c = 28.309 Å, α = 89.88 °, β = 89.95 °, γ = 60.08 °
Li: neighbours 4 O at 1.73–1.94 Å
Al: neighbours 6 O at 1.82–2.00 Å
Cr: neighbours 6 O at 1.92–2.03 Å
Sb: neighbours 6 O at 1.97–2.03 Å
O: neighbours 1 Li at 1.73–1.94 Å, 0 to 3 Al at 1.82–2.00 Å, 0 to 1 Sb at 1.97–2.03 Å, 0 to 3 Cr at 1.92–2.03 Å
Volume 135.6 Å³ per formula unit, formation energy -2.451 eV/atom

### MgNi2ScSbO6
Space group R3 (No. 146), 33 atoms in the conventional cell
Cell: a = 5.289 Å, c = 15.828 Å
Mg ×3 at 0.6667 0.3333 0.1663; neighbours 6 O at 2.11–2.14 Å
Sc ×3 at 0.0000 0.0000 0.1897; neighbours 6 O at 2.10–2.12 Å
Ni ×3 at 0.0000 0.0000 0.0142; neighbours 6 O at 2.12–2.17 Å
Ni ×3 at 0.3333 0.6667 0.0861; neighbours 3 O at 1.87 Å
Sb ×3 at 0.3333 0.6667 0.3089; neighbours 3 O at 2.03 Å
O ×9 at 0.6997 0.7004 0.1033; neighbours 2 Ni at 1.87–2.12 Å, 1 Sc at 2.10 Å, 1 Mg at 2.11 Å
O ×9 at 0.9696 0.6372 0.2557; neighbours 1 Sb at 2.03 Å, 1 Sc at 2.12 Å, 1 Mg at 2.14 Å, 1 Ni at 2.17 Å
Volume 127.8 Å³ per formula unit, formation energy -2.065 eV/atom

### NaCaAlS3O12
Space group R3c (No. 161), 108 atoms in the conventional cell
Cell: a = 8.078 Å, c = 24.056 Å
Na ×6 at 0.3333 0.6667 0.1873; neighbours 6 O at 2.57–2.94 Å
Ca ×6 at 0.3333 0.6667 0.0178; neighbours 6 O at 2.27 Å
Al ×6 at 0.3333 0.6667 0.3248; neighbours 6 O at 1.90–1.92 Å
S ×18 at 0.2661 0.9576 0.2489; neighbours 4 O at 1.44–1.50 Å
O ×18 at 0.2400 0.0760 0.2888; neighbours 1 S at 1.44 Å, 1 Ca at 2.28 Å
O ×18 at 0.4398 0.2352 0.0348; neighbours 1 S at 1.50 Å, 1 Al at 1.90 Å
O ×18 at 0.2615 0.3886 0.0610; neighbours 1 S at 1.45 Å, 1 Ca at 2.27 Å, 1 Na at 2.94 Å
O ×18 at 0.2279 0.7745 0.2744; neighbours 1 S at 1.48 Å, 1 Al at 1.92 Å, 1 Na at 2.57 Å
Volume 226.5 Å³ per formula unit, formation energy -2.187 eV/atom

### Na2CoSiO4
Space group Pmn2_1 (No. 31), 16 atoms in the conventional cell
Cell: a = 6.216 Å, b = 6.060 Å, c = 5.273 Å
Na ×4 at 0.7532 0.1667 0.0044; neighbours 5 O at 2.21–3.00 Å
Co ×2 at 0.5000 0.6431 0.9952; neighbours 4 O at 1.93–2.03 Å
Si ×2 at 0.5000 0.3419 0.4914; neighbours 4 O at 1.63–1.65 Å
O ×2 at 0.5000 0.5833 0.6271; neighbours 1 Si at 1.63 Å, 1 Co at 1.97 Å, 2 Na at 2.25 Å
O ×2 at 0.5000 0.3698 0.1848; neighbours 1 Si at 1.63 Å, 1 Co at 1.93 Å, 2 Na at 2.21 Å
O ×4 at 0.7180 0.2023 0.5701; neighbours 1 Si at 1.65 Å, 1 Co at 2.03 Å, 3 Na at 2.27–3.00 Å
Volume 99.3 Å³ per formula unit, formation energy -2.293 eV/atom

### CH2As8Cl2N20S10
Space group C2/c (No. 15), 172 atoms in the conventional cell
Cell: a = 16.397 Å, b = 16.684 Å, c = 11.356 Å, β = 96.93 °
As ×8 at 0.6249 0.0010 0.1688; neighbours 3 N at 1.87 Å
As ×8 at 0.7635 0.9425 0.0005; neighbours 3 N at 1.86–1.89 Å
As ×8 at 0.4796 0.8391 0.0781; neighbours 3 N at 1.87–1.89 Å
As ×8 at 0.6007 0.7542 0.8979; neighbours 3 N at 1.87–1.89 Å
H ×8 at 0.4614 0.5392 0.6870; neighbours 1 C at 1.08 Å
C ×4 at 0.5000 0.5027 0.7500; neighbours 2 H at 1.08 Å, 2 Cl at 1.77 Å
S ×8 at 0.7522 0.1145 0.0963; neighbours 2 N at 1.53 Å
S ×8 at 0.7805 0.9070 0.2646; neighbours 2 N at 1.53 Å
S ×8 at 0.4447 0.6753 0.9643; neighbours 2 N at 1.53 Å
S ×8 at 0.6431 0.7576 0.1685; neighbours 2 N at 1.53 Å
S ×8 at 0.5784 0.9319 0.9247; neighbours 2 N at 1.68 Å
N ×8 at 0.6713 0.1024 0.1497; neighbours 1 S at 1.54 Å, 1 As at 1.88 Å
N ×8 at 0.8000 0.0460 0.0472; neighbours 1 S at 1.53 Å, 1 As at 1.88 Å
N ×8 at 0.7077 0.9611 0.2830; neighbours 1 S at 1.53 Å, 1 As at 1.88 Å
N ×8 at 0.8094 0.8927 0.1431; neighbours 1 S at 1.53 Å, 1 As at 1.89 Å
N ×8 at 0.4268 0.7405 0.0523; neighbours 1 S at 1.53 Å, 1 As at 1.87 Å
N ×8 at 0.5189 0.6758 0.8947; neighbours 1 S at 1.53 Å, 1 As at 1.87 Å
N ×8 at 0.5680 0.8075 0.1912; neighbours 1 S at 1.53 Å, 1 As at 1.89 Å
N ×8 at 0.6577 0.7256 0.0465; neighbours 1 S at 1.53 Å, 1 As at 1.89 Å
N ×8 at 0.6555 0.9480 0.0356; neighbours 1 S at 1.70 Å, 2 As at 1.86 Å
N ×8 at 0.5386 0.8407 0.9450; neighbours 1 S at 1.68 Å, 2 As at 1.88 Å
Cl ×8 at 0.9358 0.9431 0.8297; neighbours 1 C at 1.77 Å
Volume 771.0 Å³ per formula unit, formation energy 0.491 eV/atom


### LiMnF4
Space group C2/m (No. 12), 48 atoms in the conventional cell
Cell: a = 14.697 Å, b = 3.934 Å, c = 12.432 Å, β = 124.43 °
Li ×4 at 0.1829 0.0000 0.6639; neighbours 6 F at 1.86–2.28 Å
Li ×4 at 0.3589 0.0000 0.1909; neighbours 5 F at 1.92–2.15 Å
Mn ×4 at 0.4536 0.5000 0.6248; neighbours 6 F at 1.76–2.02 Å
Mn ×4 at 0.3521 0.5000 0.8486; neighbours 6 F at 1.79–1.99 Å
F ×4 at 0.4717 0.0000 0.6454; neighbours 2 Mn at 1.98 Å, 1 Li at 2.15 Å
F ×4 at 0.4076 0.5000 0.7476; neighbours 2 Mn at 1.84–1.99 Å
F ×4 at 0.8168 0.0000 0.4858; neighbours 1 Mn at 1.76 Å, 1 Li at 1.86 Å
F ×4 at 0.3330 0.0000 0.8237; neighbours 1 Li at 1.96 Å, 2 Mn at 1.99 Å
F ×4 at 0.1975 0.5000 0.6994; neighbours 3 Li at 1.96–2.00 Å, 1 Mn at 1.96 Å
F ×4 at 0.2959 0.5000 0.9444; neighbours 1 Mn at 1.79 Å, 1 Li at 1.92 Å
F ×4 at 0.3979 0.5000 0.2384; neighbours 1 Mn at 1.86 Å, 3 Li at 2.04–2.13 Å
F ×2 at 0.5000 0.5000 0.0000; neighbours 2 Mn at 1.91 Å
F ×2 at 0.5000 0.5000 0.5000; neighbours 2 Mn at 2.02 Å, 2 Li at 2.28 Å
Volume 74.1 Å³ per formula unit, formation energy -2.841 eV/atom

### H6PN3S
Space group Pbca (No. 61), 88 atoms in the conventional cell
Cell: a = 9.069 Å, b = 9.441 Å, c = 10.399 Å
P ×8 at 0.8373 0.4108 0.3421; neighbours 3 N at 1.65 Å, 1 S at 1.96 Å
H ×8 at 0.0110 0.5531 0.2549; neighbours 1 N at 1.02 Å
H ×8 at 0.8538 0.6410 0.2868; neighbours 1 N at 1.02 Å
H ×8 at 0.0106 0.3590 0.4941; neighbours 1 N at 1.02 Å
H ×8 at 0.9468 0.2138 0.4205; neighbours 1 N at 1.02 Å
H ×8 at 0.8895 0.2972 0.1547; neighbours 1 N at 1.02 Å
H ×8 at 0.7091 0.3344 0.1668; neighbours 1 N at 1.02 Å
S ×8 at 0.6531 0.4495 0.4336; neighbours 1 P at 1.96 Å
N ×8 at 0.9235 0.5628 0.3160; neighbours 2 H at 1.02 Å, 1 P at 1.66 Å
N ×8 at 0.9711 0.3183 0.4099; neighbours 2 H at 1.02 Å, 1 P at 1.65 Å
N ×8 at 0.8029 0.3098 0.2155; neighbours 2 H at 1.02 Å, 1 P at 1.66 Å
Volume 111.3 Å³ per formula unit, formation energy -0.376 eV/atom

### LiFeBO3
Space group P2_1/c (No. 14), 24 atoms in the conventional cell
Cell: a = 5.495 Å, b = 8.085 Å, c = 6.606 Å, β = 115.96 °
Li ×4 at 0.3486 0.0536 0.1046; neighbours 4 O at 1.91–2.09 Å
Fe ×4 at 0.8842 0.2322 0.2474; neighbours 4 O at 1.92–2.10 Å
B ×4 at 0.3141 0.3665 0.1970; neighbours 3 O at 1.36–1.40 Å
O ×4 at 0.1280 0.2392 0.0951; neighbours 1 B at 1.40 Å, 1 Li at 1.91 Å, 2 Fe at 2.00–2.10 Å
O ×4 at 0.7555 0.5037 0.7063; neighbours 1 B at 1.37 Å, 2 Li at 1.92–2.09 Å, 1 Fe at 2.01 Å
O ×4 at 0.5712 0.3550 0.2187; neighbours 1 B at 1.36 Å, 1 Li at 1.92 Å, 1 Fe at 1.92 Å
Volume 66.0 Å³ per formula unit, formation energy -2.173 eV/atom

### LiTiSi2O6
Space group P-1 (No. 2), 30 atoms in the conventional cell
Cell: a = 6.998 Å, b = 7.326 Å, c = 7.347 Å, α = 80.90 °, β = 77.85 °, γ = 62.01 °
Li ×2 at 0.3844 0.2396 0.2347; neighbours 4 O at 1.98–2.09 Å
Li ×1 at 0.5000 0.5000 0.5000; neighbours 4 O at 2.04–2.29 Å
Ti ×2 at 0.9560 0.2552 0.2170; neighbours 6 O at 1.94–2.22 Å
Ti ×1 at 0.0000 0.5000 0.5000; neighbours 6 O at 1.99–2.08 Å
Si ×2 at 0.2452 0.7066 0.1720; neighbours 4 O at 1.58–1.67 Å
Si ×2 at 0.6751 0.7562 0.1632; neighbours 4 O at 1.59–1.66 Å
Si ×2 at 0.2036 0.0230 0.6127; neighbours 4 O at 1.59–1.65 Å
O ×2 at 0.2244 0.2209 0.0511; neighbours 1 Si at 1.60 Å, 1 Ti at 1.94 Å, 1 Li at 1.98 Å
O ×2 at 0.7615 0.3368 0.0294; neighbours 1 Si at 1.58 Å, 1 Ti at 1.97 Å
O ×2 at 0.4444 0.7563 0.1792; neighbours 2 Si at 1.59–1.61 Å
O ×2 at 0.0246 0.9244 0.2368; neighbours 2 Si at 1.65 Å, 1 Ti at 2.22 Å
O ×2 at 0.2503 0.5223 0.3290; neighbours 1 Si at 1.62 Å, 1 Ti at 1.99 Å, 2 Li at 2.00–2.29 Å
O ×2 at 0.1500 0.1914 0.4367; neighbours 1 Si at 1.61 Å, 2 Ti at 2.08–2.18 Å, 1 Li at 2.09 Å
O ×2 at 0.8354 0.5535 0.2793; neighbours 1 Si at 1.62 Å, 2 Ti at 2.03–2.07 Å
O ×2 at 0.7219 0.2142 0.4124; neighbours 1 Si at 1.59 Å, 1 Li at 2.04 Å, 1 Ti at 2.04 Å
O ×2 at 0.6270 0.9558 0.2769; neighbours 2 Si at 1.64–1.66 Å, 1 Li at 2.00 Å
Volume 108.1 Å³ per formula unit, formation energy -3.061 eV/atom